Relaxed crystal structures (computed, ±0.03 eV per atom)

### LiCr2S4
Space group Pnma (No. 62), 28 atoms in the conventional cell
Cell: a = 10.834 Å, b = 3.430 Å, c = 12.292 Å
Li ×4 at 0.2395 0.7500 0.3292; neighbours 7 S at 2.72–2.84 Å
Cr ×4 at 0.0547 0.7500 0.1160; neighbours 6 S at 2.33–2.39 Å
Cr ×4 at 0.0905 0.7500 0.5961; neighbours 6 S at 2.31–2.41 Å
S ×4 at 0.0345 0.2500 0.7114; neighbours 3 Cr at 2.31–2.33 Å, 1 Li at 2.84 Å
S ×4 at 0.0908 0.7500 0.9275; neighbours 3 Cr at 2.35–2.39 Å, 2 Li at 2.79 Å
S ×4 at 0.1209 0.2500 0.4655; neighbours 3 Cr at 2.37–2.41 Å, 2 Li at 2.72 Å
S ×4 at 0.1994 0.2500 0.1615; neighbours 3 Cr at 2.39–2.41 Å, 2 Li at 2.72 Å
Volume 114.2 Å³ per formula unit, formation energy -6.37 eV per formula unit

---

### LiCr2S4
Space group Pmn2_1 (No. 31), 28 atoms in the conventional cell
Cell: a = 6.730 Å, b = 5.865 Å, c = 11.999 Å
Li ×2 at 0.5000 0.6960 0.9990; neighbours 6 S at 2.46–2.61 Å
Li ×2 at 0.5000 0.3316 0.5042; neighbours 6 S at 2.54–2.61 Å
Cr ×2 at 0.5000 0.3389 0.7541; neighbours 6 S at 2.36–2.39 Å
Cr ×2 at 0.5000 0.6540 0.2532; neighbours 6 S at 2.35–2.39 Å
Cr ×4 at 0.7668 0.8271 0.7460; neighbours 6 S at 2.33–2.41 Å
S ×4 at 0.7517 0.1700 0.6405; neighbours 3 Cr at 2.38 Å, 2 Li at 2.51–2.54 Å
S ×4 at 0.2509 0.4942 0.3665; neighbours 3 Cr at 2.35–2.38 Å, 2 Li at 2.54–2.57 Å
S ×2 at 0.5000 0.9907 0.8530; neighbours 3 Cr at 2.36–2.41 Å, 1 Li at 2.46 Å
S ×2 at 0.5000 0.3377 0.1277; neighbours 3 Cr at 2.33–2.39 Å, 1 Li at 2.61 Å
S ×2 at 0.5000 0.6701 0.6400; neighbours 3 Cr at 2.38 Å, 1 Li at 2.57 Å
S ×2 at 0.5000 0.9936 0.3627; neighbours 3 Cr at 2.35–2.39 Å, 1 Li at 2.61 Å
Volume 118.4 Å³ per formula unit, formation energy -6.63 eV per formula unit

Relaxed crystal structures (±0.7 kcal/mol per atom)

### Li5CrS4
Space group Immm (No. 71), 20 atoms in the conventional cell
Cell: a = 3.681 Å, b = 6.709 Å, c = 12.925 Å
Li ×8 at 0.5000 0.2825 0.6781; neighbours 4 S at 2.31–2.48 Å
Li ×2 at 0.0000 0.0000 0.5000; neighbours 4 S at 2.51 Å
Cr ×2 at 0.0000 0.5000 0.5000; neighbours 6 S at 2.47–2.56 Å
S ×4 at 0.0000 0.2448 0.0000; neighbours 4 Li at 2.31–2.51 Å, 2 Cr at 2.47 Å
S ×4 at 0.0000 0.5000 0.6977; neighbours 6 Li at 2.36–2.48 Å, 1 Cr at 2.56 Å
Volume 159.6 Å³ per formula unit, formation energy -302 kcal/mol

---

### Li8CrS6
Space group P6_3cm (No. 185), 30 atoms in the conventional cell
Cell: a = 6.786 Å, c = 13.170 Å
Li ×6 at 0.6828 0.6828 0.2650; neighbours 4 S at 2.40–2.50 Å
Li ×6 at 0.6243 0.6243 0.6311; neighbours 4 S at 2.41–2.60 Å
Li ×4 at 0.6667 0.3333 0.9026; neighbours 4 S at 2.44 Å
Cr ×2 at 0.0000 0.0000 0.4986; neighbours 4 S at 2.18–2.24 Å
S ×6 at 0.6932 0.6932 0.4506; neighbours 1 Cr at 2.18 Å, 4 Li at 2.42–2.45 Å
S ×4 at 0.6667 0.3333 0.7167; neighbours 7 Li at 2.40–2.45 Å
S ×2 at 0.0000 0.0000 0.6683; neighbours 1 Cr at 2.24 Å, 6 Li at 2.50–2.60 Å
Volume 262.6 Å³ per formula unit, formation energy -453 kcal/mol

---

### LiCrS2
Space group P-3m1 (No. 164), 4 atoms in the conventional cell
Cell: a = 3.456 Å, c = 5.958 Å
Li ×1 at 0.0000 0.0000 0.0000; neighbours 6 S at 2.58 Å
Cr ×1 at 0.0000 0.0000 0.5000; neighbours 6 S at 2.41 Å
S ×2 at 0.6667 0.3333 0.2742; neighbours 3 Cr at 2.41 Å, 3 Li at 2.58 Å
Volume 61.6 Å³ per formula unit, formation energy -114 kcal/mol

---

### LiCr2S4
Space group Fd-3m (No. 227), 56 atoms in the conventional cell, origin choice 2
Cell: a = 9.890 Å
Li ×8 at 0.8750 0.3750 0.3750; neighbours 4 S at 2.31 Å
Cr ×16 at 0.0000 0.0000 0.5000; neighbours 6 S at 2.38 Å
S ×32 at 0.9904 0.9904 0.2596; neighbours 1 Li at 2.31 Å, 3 Cr at 2.38 Å
Volume 120.9 Å³ per formula unit, formation energy -151 kcal/mol

---

### Li2CrS3
Space group C2/c (No. 15), 48 atoms in the conventional cell
Cell: a = 6.032 Å, b = 10.424 Å, c = 11.961 Å, β = 99.85 °
Li ×8 at 0.7631 0.0766 0.4998; neighbours 6 S at 2.50–2.65 Å
Li ×4 at 0.2500 0.7500 0.0000; neighbours 6 S at 2.45–2.64 Å
Li ×4 at 0.5000 0.4199 0.7500; neighbours 6 S at 2.52–2.58 Å
Cr ×4 at 0.5000 0.2463 0.2500; neighbours 6 S at 2.34–2.40 Å
Cr ×4 at 0.5000 0.0871 0.7500; neighbours 6 S at 2.34–2.38 Å
S ×8 at 0.8617 0.0950 0.8659; neighbours 2 Cr at 2.38–2.40 Å, 4 Li at 2.45–2.55 Å
S ×8 at 0.6028 0.0825 0.1355; neighbours 2 Cr at 2.34–2.38 Å, 4 Li at 2.50–2.64 Å
S ×8 at 0.6422 0.2367 0.6353; neighbours 2 Cr at 2.34–2.36 Å, 4 Li at 2.52–2.65 Å
Volume 92.6 Å³ per formula unit, formation energy -147 kcal/mol

---

### LiCr2S4
Space group Pnma (No. 62), 28 atoms in the conventional cell
Cell: a = 5.672 Å, b = 8.270 Å, c = 11.554 Å
Li ×4 at 0.2116 0.7500 0.3543; neighbours 5 S at 2.53–2.62 Å
Cr ×4 at 0.9646 0.2500 0.2610; neighbours 6 S at 2.35–2.53 Å
Cr ×4 at 0.1621 0.7500 0.9615; neighbours 4 S at 2.09–2.23 Å
S ×8 at 0.2760 0.9424 0.8387; neighbours 3 Cr at 2.23–2.39 Å, 1 Li at 2.55 Å
S ×4 at 0.7564 0.7500 0.3635; neighbours 1 Cr at 2.09 Å, 2 Li at 2.53–2.58 Å
S ×4 at 0.2107 0.2500 0.0782; neighbours 3 Cr at 2.16–2.53 Å, 1 Li at 2.62 Å
Volume 135.5 Å³ per formula unit, formation energy -117 kcal/mol